# Relaxed crystal structures (computed, ±3 kJ/mol per atom)

NaAl2Nb2P5SO24
Space group P1 (No. 1), 105 atoms in the conventional cell
Cell: a = 8.438 Å, b = 8.445 Å, c = 21.562 Å, α = 89.97 °, β = 89.93 °, γ = 60.10 °
Na: neighbours 6 O at 2.33–2.62 Å
Nb: neighbours 6 O at 1.87–2.11 Å
Al: neighbours 6 O at 1.80–2.01 Å
P: neighbours 4 O at 1.48–1.59 Å
S: neighbours 4 O at 1.44–1.50 Å
O: neighbours 0 to 1 P at 1.48–1.59 Å, 0 to 1 Nb at 1.87–2.11 Å, 0 to 1 S at 1.44–1.50 Å, 0 to 1 Al at 1.80–2.01 Å, 0 to 1 Na at 2.33–2.62 Å
Volume 444.0 Å³ per formula unit, formation energy -8964 kJ/mol

---

Sr
Space group Immm (No. 71), 2 atoms in the conventional cell
Cell: a = 4.698 Å, b = 4.763 Å, c = 4.787 Å
Sr ×2 at 0.0000 0.0000 0.0000
Volume 53.6 Å³ per formula unit, formation energy 1 kJ/mol

---

# Relaxed crystal structures (±0.03 eV per atom)

Li2Co2P2O9
Space group Pnma (No. 62), 60 atoms in the conventional cell
Cell: a = 8.029 Å, b = 5.300 Å, c = 14.493 Å
Li ×4 at 0.6578 0.2500 0.7530; neighbours 3 O at 1.88–2.03 Å
Li ×4 at 0.5161 0.2500 0.1294; neighbours 4 O at 1.82–2.11 Å
Co ×4 at 0.5000 0.5000 0.5000; neighbours 6 O at 1.84–1.90 Å
Co ×4 at 0.7191 0.2500 0.9407; neighbours 6 O at 1.83–1.94 Å
P ×4 at 0.6734 0.7500 0.0656; neighbours 4 O at 1.48–1.59 Å
P ×4 at 0.6898 0.2500 0.3346; neighbours 4 O at 1.47–1.59 Å
O ×4 at 0.4925 0.2500 0.9842; neighbours 1 P at 1.51 Å, 1 Co at 1.93 Å, 1 Li at 2.11 Å
O ×4 at 0.5469 0.2500 0.4105; neighbours 1 P at 1.59 Å, 2 Co at 1.89 Å
O ×4 at 0.5573 0.7500 0.4180; neighbours 3 Co at 1.83 Å
O ×4 at 0.6143 0.2500 0.2424; neighbours 1 P at 1.47 Å, 1 Li at 1.82 Å
O ×4 at 0.6653 0.7500 0.1676; neighbours 1 P at 1.48 Å, 1 Li at 1.88 Å
O ×8 at 0.6935 0.9836 0.8514; neighbours 1 P at 1.57 Å, 1 Co at 1.93 Å, 2 Li at 2.03–2.11 Å
O ×8 at 0.7292 0.4936 0.5316; neighbours 1 P at 1.59 Å, 2 Co at 1.90–1.94 Å
Volume 154.2 Å³ per formula unit, formation energy -31.37 eV per formula unit

---

MnPO4
Space group Cc (No. 9), 192 atoms in the conventional cell
Cell: a = 15.985 Å, b = 9.918 Å, c = 15.943 Å, β = 102.71 °
Mn ×4 at 0.8780 0.5217 0.7992; neighbours 4 O at 1.85–2.03 Å
Mn ×4 at 0.0034 0.7027 0.0814; neighbours 4 O at 1.83–1.96 Å
Mn ×4 at 0.7587 0.5657 0.5563; neighbours 4 O at 1.82–1.98 Å
Mn ×4 at 0.2059 0.3767 0.0322; neighbours 5 O at 1.84–2.11 Å
Mn ×4 at 0.1989 0.2891 0.8080; neighbours 5 O at 1.85–2.06 Å
Mn ×4 at 0.1270 0.2320 0.3163; neighbours 4 O at 1.84–2.00 Å
Mn ×4 at 0.9664 0.8622 0.5311; neighbours 5 O at 1.85–2.15 Å
Mn ×4 at 0.4382 0.5320 0.8103; neighbours 5 O at 1.84–2.06 Å
P ×4 at 0.0708 0.5154 0.3652; neighbours 4 O at 1.52–1.55 Å
P ×4 at 0.8495 0.7822 0.9074; neighbours 4 O at 1.49–1.59 Å
P ×4 at 0.1850 0.3263 0.6035; neighbours 4 O at 1.50–1.55 Å
P ×4 at 0.9447 0.5781 0.6237; neighbours 4 O at 1.51–1.55 Å
P ×4 at 0.8238 0.2491 0.8685; neighbours 4 O at 1.51–1.55 Å
P ×4 at 0.3863 0.4117 0.1251; neighbours 4 O at 1.52–1.55 Å
P ×4 at 0.5979 0.5358 0.8901; neighbours 4 O at 1.49–1.59 Å
P ×4 at 0.6441 0.3832 0.6300; neighbours 4 O at 1.52–1.55 Å
O ×4 at 0.9601 0.8099 0.1555; neighbours 1 P at 1.55 Å, 1 Mn at 1.83 Å
O ×4 at 0.0608 0.6394 0.8572; neighbours 1 P at 1.55 Å, 1 Mn at 1.86 Å
O ×4 at 0.2603 0.6820 0.4286; neighbours 1 P at 1.58 Å, 2 Mn at 1.98–2.11 Å
O ×4 at 0.8637 0.8208 0.3014; neighbours 1 P at 1.53 Å, 1 Mn at 1.87 Å
O ×4 at 0.8778 0.2280 0.9580; neighbours 1 P at 1.51 Å, 1 Mn at 1.85 Å
O ×4 at 0.2085 0.5267 0.1068; neighbours 1 P at 1.50 Å, 1 Mn at 1.90 Å
O ×4 at 0.1693 0.2750 0.6892; neighbours 1 P at 1.53 Å, 1 Mn at 1.85 Å
O ×4 at 0.8134 0.4013 0.8473; neighbours 1 P at 1.55 Å, 1 Mn at 1.85 Å
O ×4 at 0.9791 0.5731 0.3359; neighbours 1 P at 1.55 Å, 1 Mn at 1.85 Å
O ×4 at 0.8126 0.6830 0.8297; neighbours 1 P at 1.59 Å, 2 Mn at 2.03–2.06 Å
O ×4 at 0.9876 0.7076 0.6060; neighbours 1 P at 1.51 Å, 1 Mn at 1.93 Å
O ×4 at 0.6660 0.4616 0.9531; neighbours 1 P at 1.50 Å, 1 Mn at 1.98 Å
O ×4 at 0.1056 0.5624 0.4567; neighbours 1 P at 1.52 Å, 1 Mn at 1.88 Å
O ×4 at 0.8707 0.5365 0.5476; neighbours 1 P at 1.55 Å, 1 Mn at 1.85 Å
O ×4 at 0.3812 0.5955 0.3704; neighbours 1 P at 1.49 Å, 1 Mn at 1.93 Å
O ×4 at 0.3056 0.3230 0.1063; neighbours 1 P at 1.54 Å, 1 Mn at 1.84 Å
O ×4 at 0.7124 0.4960 0.6448; neighbours 1 P at 1.55 Å, 1 Mn at 1.86 Å
O ×4 at 0.1571 0.1951 0.2140; neighbours 1 P at 1.52 Å, 1 Mn at 1.84 Å
O ×4 at 0.1290 0.5613 0.3062; neighbours 1 P at 1.53 Å, 1 Mn at 1.85 Å
O ×4 at 0.7582 0.2540 0.0780; neighbours 1 P at 1.54 Å, 1 Mn at 1.82 Å
O ×4 at 0.3916 0.5128 0.5435; neighbours 1 P at 1.52 Å, 1 Mn at 1.95 Å
O ×4 at 0.1284 0.8518 0.3428; neighbours 1 P at 1.49 Å, 1 Mn at 1.95 Å
O ×4 at 0.1008 0.2976 0.5367; neighbours 1 P at 1.55 Å, 1 Mn at 1.85 Å
O ×4 at 0.3919 0.4853 0.6980; neighbours 1 P at 1.53 Å, 1 Mn at 1.84 Å
O ×4 at 0.5556 0.5482 0.1052; neighbours 1 P at 1.54 Å, 1 Mn at 1.86 Å
O ×4 at 0.2327 0.3044 0.3677; neighbours 1 P at 1.55 Å, 1 Mn at 1.85 Å
O ×4 at 0.9132 0.7120 0.9765; neighbours 1 P at 1.50 Å, 1 Mn at 1.96 Å
O ×4 at 0.0517 0.0718 0.3210; neighbours 1 P at 1.59 Å, 2 Mn at 2.00–2.06 Å
O ×4 at 0.0162 0.9166 0.4211; neighbours 1 P at 1.57 Å, 2 Mn at 1.99–2.15 Å
O ×4 at 0.0100 0.5368 0.1393; neighbours 1 P at 1.53 Å, 1 Mn at 1.88 Å
O ×4 at 0.1528 0.7933 0.5553; neighbours 1 P at 1.52 Å, 1 Mn at 1.96 Å
O ×4 at 0.9039 0.4008 0.2023; neighbours 1 P at 1.55 Å, 1 Mn at 1.85 Å
Volume 77.1 Å³ per formula unit, formation energy -13.35 eV per formula unit

---

Li2Mn3B3O9
Space group P-1 (No. 2), 34 atoms in the conventional cell
Cell: a = 5.180 Å, b = 6.063 Å, c = 11.514 Å, α = 84.91 °, β = 79.23 °, γ = 88.34 °
Li ×2 at 0.1488 0.8597 0.5431; neighbours 4 O at 1.90–2.02 Å
Li ×2 at 0.5254 0.7978 0.1334; neighbours 4 O at 1.87–2.00 Å
Mn ×2 at 0.6908 0.6897 0.4452; neighbours 5 O at 2.05–2.31 Å
Mn ×2 at 0.9850 0.9697 0.2117; neighbours 5 O at 1.90–2.05 Å
Mn ×2 at 0.3562 0.3726 0.1223; neighbours 5 O at 2.04–2.22 Å
B ×2 at 0.4161 0.0760 0.3301; neighbours 3 O at 1.36–1.40 Å
B ×2 at 0.7460 0.3808 0.6620; neighbours 3 O at 1.34–1.40 Å
B ×2 at 0.0852 0.7602 0.9949; neighbours 3 O at 1.37–1.40 Å
O ×2 at 0.3276 0.9669 0.6577; neighbours 1 B at 1.38 Å, 1 Li at 1.92 Å, 2 Mn at 2.05–2.31 Å
O ×2 at 0.7749 0.8750 0.5771; neighbours 1 B at 1.36 Å, 2 Li at 1.90–2.02 Å, 1 Mn at 2.08 Å
O ×2 at 0.3504 0.0485 0.2199; neighbours 1 B at 1.40 Å, 2 Mn at 1.99–2.17 Å, 1 Li at 1.99 Å
O ×2 at 0.7083 0.3790 0.5455; neighbours 1 B at 1.39 Å, 1 Li at 1.90 Å, 2 Mn at 2.10–2.13 Å
O ×2 at 0.3297 0.6927 0.0154; neighbours 1 B at 1.38 Å, 1 Li at 2.00 Å, 2 Mn at 2.10–2.22 Å
O ×2 at 0.8893 0.8205 0.0841; neighbours 1 B at 1.37 Å, 1 Li at 1.87 Å, 1 Mn at 1.94 Å
O ×2 at 0.4436 0.5486 0.2527; neighbours 1 B at 1.34 Å, 1 Li at 1.95 Å, 1 Mn at 2.04 Å
O ×2 at 0.0234 0.7560 0.8817; neighbours 1 B at 1.40 Å, 2 Mn at 1.90–2.15 Å
O ×2 at 0.0161 0.7066 0.3130; neighbours 1 B at 1.40 Å, 2 Mn at 1.91–2.05 Å
Volume 176.9 Å³ per formula unit, formation energy -41.04 eV per formula unit